Relaxed crystal structures (calculated, machine-learned potential, ±0.07 eV/atom)

ZrH2
Space group I4/mmm (No. 139), 6 atoms in the conventional cell
Cell: a = 3.487 Å, c = 4.419 Å
Zr ×2 at 0.5000 0.5000 0.5000; neighbours 8 H at 2.06 Å
H ×4 at 0.0000 0.5000 0.2500; neighbours 4 Zr at 2.06 Å
Volume 26.9 Å³ per formula unit, formation energy -0.608 eV/atom

LiNi2O4
Space group P6_3mc (No. 186), 28 atoms in the conventional cell
Cell: a = 5.590 Å, c = 9.277 Å
Li ×2 at 0.3333 0.6667 0.8909; neighbours 4 O at 1.86–2.05 Å
Li ×2 at 0.0000 0.0000 0.9968; neighbours 4 O at 1.74–1.83 Å
Ni ×2 at 0.3333 0.6667 0.4900; neighbours 6 O at 1.99–2.06 Å
Ni ×6 at 0.6627 0.8314 0.2150; neighbours 6 O at 1.85–1.89 Å
O ×2 at 0.3333 0.6667 0.1123; neighbours 3 Ni at 1.86 Å, 1 Li at 2.05 Å
O ×2 at 0.0000 0.0000 0.3089; neighbours 1 Li at 1.74 Å, 3 Ni at 1.85 Å
O ×6 at 0.1591 0.8409 0.6038; neighbours 1 Li at 1.83 Å, 3 Ni at 1.89–1.99 Å
O ×6 at 0.0338 0.5169 0.3329; neighbours 1 Li at 1.86 Å, 3 Ni at 1.88–2.06 Å
Volume 62.8 Å³ per formula unit, formation energy -1.259 eV/atom

Tl4BrCl3
Space group Pmmm (No. 47), 8 atoms in the conventional cell
Cell: a = 3.818 Å, b = 5.404 Å, c = 10.772 Å
Tl ×1 at 0.0000 0.5000 0.0000; neighbours 8 Cl at 3.27–3.31 Å
Tl ×2 at 0.0000 0.0000 0.2429; neighbours 6 Cl at 3.24–3.31 Å, 2 Br at 3.36 Å
Tl ×1 at 0.0000 0.5000 0.5000; neighbours 4 Br at 3.31 Å, 4 Cl at 3.33 Å
Br ×1 at 0.5000 0.0000 0.5000; neighbours 8 Tl at 3.31–3.36 Å
Cl ×2 at 0.5000 0.5000 0.7534; neighbours 8 Tl at 3.27–3.33 Å
Cl ×1 at 0.5000 0.0000 0.0000; neighbours 8 Tl at 3.24–3.31 Å
Volume 222.3 Å³ per formula unit, formation energy -0.997 eV/atom

Dy2Se3O12
Space group C2/c (No. 15), 68 atoms in the conventional cell
Cell: a = 7.028 Å, b = 11.453 Å, c = 11.143 Å, β = 108.27 °
Dy ×8 at 0.6751 0.8754 0.0943; neighbours 8 O at 2.27–2.52 Å
Se ×8 at 0.8331 0.8803 0.4240; neighbours 4 O at 1.62–1.67 Å
Se ×4 at 0.0000 0.6323 0.2500; neighbours 4 O at 1.62–1.66 Å
O ×8 at 0.2043 0.7087 0.2882; neighbours 1 Se at 1.62 Å, 1 Dy at 2.32 Å
O ×8 at 0.8211 0.9466 0.2918; neighbours 1 Se at 1.64 Å, 1 Dy at 2.27 Å
O ×8 at 0.0060 0.5527 0.3756; neighbours 1 Se at 1.66 Å, 2 Dy at 2.47–2.49 Å
O ×8 at 0.0420 0.8009 0.4579; neighbours 1 Se at 1.67 Å, 2 Dy at 2.40–2.52 Å
O ×8 at 0.3736 0.8047 0.1072; neighbours 1 Se at 1.63 Å, 1 Dy at 2.31 Å
O ×8 at 0.8439 0.0345 0.0420; neighbours 1 Se at 1.62 Å, 1 Dy at 2.35 Å
Volume 212.9 Å³ per formula unit, formation energy -1.807 eV/atom

La2AgGa
Space group Fm-3m (No. 225), 16 atoms in the conventional cell
Cell: a = 7.556 Å
La ×8 at 0.2500 0.2500 0.7500; neighbours 4 Ag at 3.27 Å, 4 Ga at 3.27 Å, 6 La at 3.78 Å
Ga ×4 at 0.0000 0.5000 0.0000; neighbours 8 La at 3.27 Å
Ag ×4 at 0.0000 0.0000 0.0000; neighbours 8 La at 3.27 Å
Volume 107.8 Å³ per formula unit, formation energy -0.410 eV/atom

CuH10SO9
Space group P-1 (No. 2), 42 atoms in the conventional cell
Cell: a = 5.957 Å, b = 6.049 Å, c = 10.588 Å, α = 77.14 °, β = 82.39 °, γ = 72.40 °
Cu ×1 at 0.0000 0.0000 0.0000; neighbours 6 O at 1.96–2.36 Å
Cu ×1 at 0.0000 0.5000 0.5000; neighbours 6 O at 1.93–2.41 Å
H ×2 at 0.2476 0.1035 0.1454; neighbours 1 O at 0.97 Å
H ×2 at 0.2292 0.2849 0.0118; neighbours 1 O at 0.98 Å
H ×2 at 0.0708 0.6937 0.2047; neighbours 1 O at 0.97 Å
H ×2 at 0.3227 0.6683 0.1281; neighbours 1 O at 0.98 Å
H ×2 at 0.3413 0.6811 0.3739; neighbours 1 O at 0.98 Å
H ×2 at 0.4277 0.3973 0.3899; neighbours 1 O at 0.98 Å
H ×2 at 0.8831 0.1909 0.4047; neighbours 1 O at 0.98 Å
H ×2 at 0.1625 0.1380 0.3827; neighbours 1 O at 0.98 Å
H ×2 at 0.6685 0.3998 0.1298; neighbours 1 O at 0.98 Å
H ×2 at 0.7006 0.5921 0.1962; neighbours 1 O at 0.97 Å
S ×2 at 0.6244 0.9868 0.2845; neighbours 4 O at 1.47–1.49 Å
O ×2 at 0.6730 0.0980 0.1494; neighbours 1 S at 1.47 Å, 1 Cu at 2.36 Å
O ×2 at 0.7936 0.7502 0.3151; neighbours 1 S at 1.48 Å, 1 Cu at 2.41 Å
O ×2 at 0.6370 0.1366 0.3740; neighbours 1 S at 1.47 Å
O ×2 at 0.3819 0.9589 0.2985; neighbours 1 S at 1.49 Å
O ×2 at 0.1448 0.1878 0.0752; neighbours 2 H at 0.97 Å, 1 Cu at 1.96 Å
O ×2 at 0.1524 0.7070 0.1187; neighbours 2 H at 0.97 Å, 1 Cu at 1.97 Å
O ×2 at 0.2941 0.5352 0.4009; neighbours 2 H at 0.98 Å, 1 Cu at 1.96 Å
O ×2 at 0.0197 0.2355 0.4217; neighbours 2 H at 0.98 Å, 1 Cu at 1.93 Å
O ×2 at 0.6292 0.5705 0.1242; neighbours 2 H at 0.97 Å
Volume 176.8 Å³ per formula unit, formation energy -1.204 eV/atom

Y11Tm5O24
Space group P1 (No. 1), 40 atoms in the conventional cell
Cell: a = 9.118 Å, b = 9.119 Å, c = 9.121 Å, α = 109.43 °, β = 109.45 °, γ = 109.45 °
Y ×1 at 0.7503 0.7825 0.0323; neighbours 6 O at 2.23–2.32 Å
Y ×1 at 0.4985 0.9994 0.9992; neighbours 6 O at 2.27 Å
Y ×1 at 0.0331 0.2500 0.2820; neighbours 6 O at 2.24–2.33 Å
Y ×1 at 0.2183 0.4676 0.7505; neighbours 6 O at 2.23–2.33 Å
Y ×1 at 0.7180 0.9681 0.7497; neighbours 6 O at 2.23–2.32 Å
Y ×1 at 0.0012 0.0000 0.5008; neighbours 6 O at 2.27 Å
Y ×1 at 0.2502 0.7185 0.4672; neighbours 6 O at 2.24–2.32 Å
Y ×1 at 0.0000 0.5009 0.9999; neighbours 6 O at 2.27–2.28 Å
Y ×1 at 0.7495 0.2819 0.5324; neighbours 6 O at 2.24–2.33 Å
Y ×1 at 0.5003 0.4998 0.4992; neighbours 6 O at 2.26–2.29 Å
Y ×1 at 0.7810 0.5322 0.2498; neighbours 6 O at 2.23–2.33 Å
Tm ×1 at 0.4672 0.7502 0.2170; neighbours 6 O at 2.21–2.30 Å
Tm ×1 at 0.2828 0.0324 0.2496; neighbours 6 O at 2.21–2.30 Å
Tm ×1 at 0.5322 0.2499 0.7828; neighbours 6 O at 2.21–2.31 Å
Tm ×1 at 0.9675 0.7500 0.7177; neighbours 6 O at 2.21–2.31 Å
Tm ×1 at 0.2499 0.2167 0.9674; neighbours 6 O at 2.21–2.31 Å
O ×1 at 0.2726 0.5112 0.5425; neighbours 4 Y at 2.24–2.32 Å
O ×1 at 0.4680 0.7294 0.9591; neighbours 3 Y at 2.23–2.27 Å, 1 Tm at 2.30 Å
O ×1 at 0.7281 0.7623 0.2721; neighbours 1 Tm at 2.22 Å, 3 Y at 2.27–2.32 Å
O ×1 at 0.2266 0.9569 0.9678; neighbours 3 Tm at 2.22–2.31 Å, 1 Y at 2.28 Å
O ×1 at 0.0111 0.5443 0.7716; neighbours 1 Tm at 2.21 Å, 3 Y at 2.26–2.33 Å
O ×1 at 0.5107 0.7395 0.4660; neighbours 1 Tm at 2.21 Å, 3 Y at 2.27–2.32 Å
O ×1 at 0.2296 0.7724 0.2378; neighbours 2 Tm at 2.21–2.30 Å, 2 Y at 2.27 Å
O ×1 at 0.0342 0.9888 0.2611; neighbours 1 Tm at 2.21 Å, 3 Y at 2.27–2.33 Å
O ×1 at 0.7405 0.7284 0.7700; neighbours 1 Tm at 2.24 Å, 3 Y at 2.24–2.32 Å
O ×1 at 0.9581 0.2281 0.4895; neighbours 4 Y at 2.24–2.32 Å
O ×1 at 0.2408 0.4678 0.0128; neighbours 2 Tm at 2.22–2.25 Å, 2 Y at 2.28–2.33 Å
O ×1 at 0.4576 0.9702 0.7290; neighbours 3 Y at 2.24–2.32 Å, 1 Tm at 2.24 Å
O ×1 at 0.7581 0.5296 0.9874; neighbours 3 Y at 2.23–2.32 Å, 1 Tm at 2.24 Å
O ×1 at 0.0416 0.7709 0.5123; neighbours 1 Tm at 2.24 Å, 3 Y at 2.24–2.33 Å
O ×1 at 0.5404 0.0303 0.2704; neighbours 2 Y at 2.24–2.28 Å, 2 Tm at 2.24–2.30 Å
O ×1 at 0.2620 0.2697 0.2274; neighbours 2 Tm at 2.21–2.30 Å, 2 Y at 2.27 Å
O ×1 at 0.7709 0.2302 0.7617; neighbours 3 Y at 2.23–2.27 Å, 1 Tm at 2.31 Å
O ×1 at 0.9707 0.0117 0.7412; neighbours 2 Tm at 2.24–2.31 Å, 2 Y at 2.24–2.27 Å
O ×1 at 0.9896 0.4585 0.2285; neighbours 4 Y at 2.24–2.32 Å
O ×1 at 0.4866 0.2584 0.5315; neighbours 2 Tm at 2.22–2.25 Å, 2 Y at 2.29–2.33 Å
O ×1 at 0.2727 0.2389 0.7306; neighbours 2 Tm at 2.21–2.30 Å, 2 Y at 2.26 Å
O ×1 at 0.7704 0.0423 0.0317; neighbours 4 Y at 2.24–2.32 Å
O ×1 at 0.7297 0.4902 0.4592; neighbours 3 Y at 2.23–2.26 Å, 1 Tm at 2.31 Å
O ×1 at 0.5295 0.2702 0.0413; neighbours 2 Tm at 2.24–2.31 Å, 2 Y at 2.24–2.27 Å
Volume 584.4 Å³ per formula unit, formation energy -3.981 eV/atom

Th2Zn
Space group I4/mcm (No. 140), 12 atoms in the conventional cell
Cell: a = 7.593 Å, c = 5.585 Å
Th ×8 at 0.1584 0.3416 0.0000; neighbours 4 Zn at 3.18 Å, 11 Th at 3.40–4.04 Å
Zn ×4 at 0.0000 0.0000 0.2500; neighbours 2 Zn at 2.79 Å, 8 Th at 3.18 Å
Volume 80.5 Å³ per formula unit, formation energy -0.179 eV/atom